# Relaxed crystal structures (calculated, machine-learned potential, ±0.07 eV per atom)

NiO2
Space group R-3m (No. 166), 9 atoms in the conventional cell
Cell: a = 2.786 Å, c = 13.144 Å
Ni ×3 at 0.0000 0.0000 0.0000
O ×6 at 0.3333 0.6667 0.9281
Volume 29.4 Å³ per formula unit, formation energy -2.40 eV per formula unit

Ca12Mn8H15Si7O48
Space group P1 (No. 1), 90 atoms in the conventional cell
Cell: a = 10.812 Å, b = 11.016 Å, c = 11.590 Å, α = 67.07 °, β = 66.54 °, γ = 64.60 °
Ca: neighbours 5 to 8 O at 2.18–3.03 Å
Mn: neighbours 4 to 5 O at 1.64–2.32 Å
Si: neighbours 4 O at 1.59–1.71 Å
H: neighbours 1 O at 0.97–1.05 Å
O: neighbours 0 to 1 Si at 1.59–1.71 Å, 0 to 2 Mn at 1.64–2.32 Å, 0 to 3 Ca at 2.18–3.03 Å, 0 to 1 H at 0.97–1.05 Å
Volume 1103.4 Å³ per formula unit, formation energy -207.61 eV per formula unit

LaRuGe
Space group P4/nmm (No. 129), 6 atoms in the conventional cell, origin choice 2
Cell: a = 4.314 Å, c = 6.975 Å
La ×2 at 0.2500 0.2500 0.3144
Ge ×2 at 0.2500 0.2500 0.8165
Ru ×2 at 0.2500 0.7500 0.0000
Volume 64.9 Å³ per formula unit, formation energy -2.11 eV per formula unit

PtSnSb
Space group P2/m (No. 10), 6 atoms in the conventional cell
Cell: a = 5.472 Å, b = 3.787 Å, c = 6.605 Å, β = 91.74 °
Sn ×2 at 0.7975 0.0000 0.3612
Sb ×2 at 0.2992 0.5000 0.1349
Pt ×1 at 0.5000 0.5000 0.5000
Pt ×1 at 0.0000 0.0000 0.0000
Volume 68.4 Å³ per formula unit, formation energy -1.37 eV per formula unit

UMnAl
Space group Amm2 (No. 38), 24 atoms in the conventional cell
Cell: a = 8.753 Å, b = 5.293 Å, c = 8.852 Å
U ×4 at 0.2903 0.0000 0.6503
U ×4 at 0.1869 0.0000 0.3469
Mn ×4 at 0.0000 0.2581 0.5941
Mn ×4 at 0.2501 0.0000 0.9995
Al ×2 at 0.5000 0.0000 0.1607
Al ×4 at 0.5000 0.7459 0.4084
Al ×2 at 0.0000 0.0000 0.8416
Volume 51.3 Å³ per formula unit, formation energy -0.54 eV per formula unit

YbPrAg2
Space group Fm-3m (No. 225), 16 atoms in the conventional cell
Cell: a = 7.359 Å
Yb ×4 at 0.0000 0.0000 0.0000
Pr ×4 at 0.0000 0.0000 0.5000
Ag ×8 at 0.2500 0.7500 0.2500
Volume 99.6 Å³ per formula unit, formation energy -1.11 eV per formula unit

* * *

# Crystal structures of NiO (±1.3 kJ/mol)

1) Fm-3m, 18.0 Å³ per formula unit, relative energy 0.0 kJ/mol; a = 4.164 Å
   Ni (0.000, 0.500, 0.500): 6 O at 2.08 Å
   O (0.000, 0.500, 0.000): 6 Ni at 2.08 Å
2) P6/mmm, 25.0 Å³ per formula unit, relative energy 176.6 kJ/mol; a = 2.926 Å, c = 3.370 Å
   Ni (0.000, 0.000, 0.000): 2 O at 1.69 Å
   O (0.000, 0.000, 0.500): 2 Ni at 1.69 Å

* * *

# Mixtures of solids and their lowest-energy products at 0 K

NiO + 2 Li → Ni + Li2O   -3.77 ± 0.08 eV
CoCl2 + MnCl2: no products of lower energy found
WCl4 + 2 Co → W + 2 CoCl2   -1.67 ± 0.14 eV
3 NiTe + 2 Ho → 3 Ni + Ho2Te3   -6.53 ± 0.3 eV